Crystal structures (calculated, from a machine-learned potential, ±0.7 kcal/mol per atom)

### Mg2BiPO6
Space group Pnma (No. 62), 40 atoms in the conventional cell
Cell: a = 11.857 Å, b = 5.255 Å, c = 7.778 Å
Mg ×4 at 0.0990 0.2500 0.3089; neighbours 5 O at 1.95–2.06 Å
Mg ×4 at 0.5954 0.2500 0.8002; neighbours 5 O at 1.95–2.06 Å
Bi ×4 at 0.0965 0.7500 0.9933; neighbours 4 O at 2.18–2.21 Å
P ×4 at 0.3019 0.2500 0.0140; neighbours 4 O at 1.52–1.55 Å
O ×8 at 0.9964 0.9985 0.8293; neighbours 2 Mg at 2.03 Å, 2 Bi at 2.18–2.21 Å
O ×8 at 0.1237 0.5077 0.5042; neighbours 1 P at 1.55 Å, 2 Mg at 2.06 Å
O ×4 at 0.2808 0.7500 0.3653; neighbours 1 P at 1.52 Å, 1 Mg at 1.95 Å
O ×4 at 0.7425 0.2500 0.3127; neighbours 1 P at 1.52 Å, 1 Mg at 1.95 Å
Volume 121.2 Å³ per formula unit, formation energy −594 kcal/mol

### Mg3Bi2P2O12
Space group P1 (No. 1), 38 atoms in the conventional cell
Cell: a = 5.221 Å, b = 8.097 Å, c = 11.488 Å, α = 88.97 °, β = 89.24 °, γ = 89.80 °
Mg ×1 at 0.4510 0.1531 0.4042; neighbours 6 O at 2.00–2.25 Å
Mg ×1 at 0.4721 0.6466 0.9596; neighbours 5 O at 1.99–2.05 Å
Mg ×1 at 0.5319 0.7927 0.3936; neighbours 6 O at 2.03–2.41 Å
Mg ×1 at 0.0180 0.2709 0.1152; neighbours 5 O at 1.98–2.41 Å
Mg ×1 at 0.0661 0.8588 0.6094; neighbours 6 O at 1.93–2.29 Å
Mg ×1 at 0.4931 0.3052 0.8972; neighbours 5 O at 1.96–2.14 Å
Bi ×1 at 0.0404 0.5550 0.4069; neighbours 7 O at 2.11–2.89 Å
Bi ×1 at 0.9895 0.0112 0.8908; neighbours 5 O at 2.22–2.88 Å
Bi ×1 at 0.5437 0.6052 0.6466; neighbours 6 O at 2.09–2.63 Å
Bi ×1 at 0.5014 0.0139 0.0947; neighbours 6 O at 2.13–2.92 Å
P ×1 at 0.5026 0.4495 0.2120; neighbours 4 O at 1.53–1.56 Å
P ×1 at 0.9786 0.9434 0.2975; neighbours 4 O at 1.51–1.56 Å
P ×1 at 0.9761 0.5338 0.8005; neighbours 4 O at 1.52–1.56 Å
P ×1 at 0.5196 0.0305 0.6723; neighbours 4 O at 1.51–1.58 Å
O ×1 at 0.7789 0.7025 0.5142; neighbours 2 Mg at 2.03–2.27 Å, 2 Bi at 2.09–2.19 Å
O ×1 at 0.6870 0.3290 0.4680; neighbours 1 O at 1.33 Å, 1 Mg at 2.04 Å, 1 Bi at 2.68 Å
O ×1 at 0.2744 0.7011 0.5117; neighbours 2 Mg at 2.02 Å, 2 Bi at 2.11–2.23 Å
O ×1 at 0.2432 0.9610 0.3510; neighbours 1 P at 1.53 Å, 2 Mg at 2.01–2.09 Å
O ×1 at 0.4001 0.4885 0.0906; neighbours 1 P at 1.53 Å, 1 Mg at 1.99 Å
O ×1 at 0.9754 0.0351 0.1817; neighbours 1 P at 1.51 Å, 1 Mg at 2.06 Å, 2 Bi at 2.69–2.92 Å
O ×1 at 0.4633 0.1587 0.7642; neighbours 1 P at 1.52 Å, 1 Mg at 1.96 Å
O ×1 at 0.4088 0.8596 0.7179; neighbours 1 P at 1.58 Å, 1 Mg at 2.19 Å, 1 Bi at 2.33 Å
O ×1 at 0.9446 0.7156 0.7576; neighbours 1 P at 1.55 Å, 1 Mg at 2.13 Å, 2 Bi at 2.63–2.88 Å
O ×1 at 0.9480 0.4283 0.6936; neighbours 1 P at 1.52 Å, 1 Bi at 2.60 Å
O ×1 at 0.7489 0.4994 0.8868; neighbours 1 P at 1.56 Å, 2 Mg at 2.05–2.07 Å
O ×1 at 0.2494 0.1697 0.9952; neighbours 2 Mg at 2.00 Å, 2 Bi at 2.15–2.24 Å
O ×1 at 0.4651 0.3835 0.5098; neighbours 1 O at 1.33 Å, 1 Mg at 2.25 Å, 2 Bi at 2.45–2.87 Å
O ×1 at 0.2360 0.5061 0.8607; neighbours 1 P at 1.54 Å, 2 Mg at 2.05–2.14 Å
O ×1 at 0.2296 0.8353 0.9945; neighbours 1 Mg at 2.02 Å, 2 Bi at 2.23–2.36 Å
O ×1 at 0.8045 0.0178 0.6484; neighbours 1 P at 1.51 Å, 1 Mg at 1.93 Å
O ×1 at 0.9249 0.7558 0.2852; neighbours 1 P at 1.56 Å, 1 Bi at 2.21 Å, 1 Mg at 2.41 Å
O ×1 at 0.3487 0.2959 0.2583; neighbours 1 P at 1.56 Å, 2 Mg at 2.09–2.41 Å
O ×1 at 0.6835 0.8508 0.9753; neighbours 1 Mg at 2.00 Å, 2 Bi at 2.13–2.26 Å
O ×1 at 0.7540 0.0032 0.3737; neighbours 1 P at 1.54 Å, 2 Mg at 2.02–2.07 Å
O ×1 at 0.3631 0.0561 0.5607; neighbours 1 P at 1.54 Å, 2 Mg at 2.00–2.29 Å
O ×1 at 0.4441 0.5933 0.2962; neighbours 1 P at 1.55 Å, 1 Mg at 2.04 Å, 1 Bi at 2.47 Å
O ×1 at 0.7891 0.4111 0.2106; neighbours 1 P at 1.53 Å, 1 Mg at 1.98 Å, 1 Bi at 2.89 Å
O ×1 at 0.7514 0.1800 0.9984; neighbours 2 Mg at 2.05–2.09 Å, 2 Bi at 2.16–2.22 Å
Volume 242.8 Å³ per formula unit, formation energy −983 kcal/mol

### MgBiPO6
Space group P1 (No. 1), 18 atoms in the conventional cell
Cell: a = 4.823 Å, b = 6.300 Å, c = 8.040 Å, α = 67.51 °, β = 89.39 °, γ = 89.36 °
Mg ×1 at 0.2439 0.1644 0.0610; neighbours 6 O at 2.03–2.29 Å
Mg ×1 at 0.7598 0.8373 0.9417; neighbours 6 O at 2.02–2.45 Å
Bi ×1 at 0.8064 0.2760 0.4129; neighbours 7 O at 2.21–2.68 Å
Bi ×1 at 0.2916 0.7139 0.5835; neighbours 8 O at 2.20–2.82 Å
P ×1 at 0.2613 0.6269 0.1835; neighbours 4 O at 1.51–1.59 Å
P ×1 at 0.7469 0.3785 0.8208; neighbours 4 O at 1.51–1.58 Å
O ×1 at 0.9102 0.9898 0.6818; neighbours 1 O at 1.51 Å, 1 Mg at 2.06 Å, 2 Bi at 2.28–2.82 Å
O ×1 at 0.6127 0.1485 0.9378; neighbours 1 P at 1.54 Å, 2 Mg at 2.05–2.07 Å
O ×1 at 0.1539 0.4374 0.1299; neighbours 1 P at 1.51 Å, 1 Mg at 2.04 Å, 1 Bi at 2.68 Å
O ×1 at 0.6427 0.5639 0.8823; neighbours 1 P at 1.51 Å, 1 Mg at 2.04 Å, 1 Bi at 2.80 Å
O ×1 at 0.6135 0.9766 0.6267; neighbours 1 O at 1.51 Å, 2 Bi at 2.21–2.40 Å, 1 Mg at 2.45 Å
O ×1 at 0.1713 0.5450 0.3891; neighbours 1 P at 1.59 Å, 2 Bi at 2.28–2.41 Å
O ×1 at 0.0310 0.0066 0.3364; neighbours 1 O at 1.51 Å, 2 Bi at 2.28–2.47 Å, 1 Mg at 2.29 Å
O ×1 at 0.3446 0.0154 0.3305; neighbours 1 O at 1.51 Å, 1 Mg at 2.07 Å, 1 Bi at 2.20 Å
O ×1 at 0.1235 0.8530 0.0619; neighbours 1 P at 1.53 Å, 2 Mg at 2.03–2.05 Å
O ×1 at 0.6528 0.4603 0.6181; neighbours 1 P at 1.58 Å, 2 Bi at 2.30–2.46 Å
O ×1 at 0.0609 0.3491 0.8226; neighbours 1 P at 1.52 Å, 1 Mg at 2.03 Å, 1 Bi at 2.62 Å
O ×1 at 0.5731 0.6575 0.1794; neighbours 1 P at 1.52 Å, 1 Mg at 2.02 Å, 1 Bi at 2.66 Å
Volume 112.8 Å³ per formula unit, formation energy −410 kcal/mol

### MgBi2P2O10
Space group Cc (No. 9), 60 atoms in the conventional cell
Cell: a = 7.932 Å, b = 14.786 Å, c = 7.677 Å, β = 118.36 °
Mg ×4 at 0.4304 0.1126 0.5136; neighbours 5 O at 1.98–2.12 Å
Bi ×4 at 0.8786 0.9970 0.2588; neighbours 6 O at 2.14–2.61 Å
Bi ×4 at 0.1470 0.2492 0.7519; neighbours 6 O at 2.15–2.67 Å
P ×4 at 0.8366 0.1875 0.9440; neighbours 4 O at 1.52–1.55 Å
P ×4 at 0.3812 0.0670 0.0567; neighbours 4 O at 1.52–1.55 Å
O ×4 at 0.3916 0.3272 0.0020; neighbours 1 O at 1.45 Å, 2 Bi at 2.29–2.32 Å
O ×4 at 0.8186 0.9192 0.9676; neighbours 1 O at 1.45 Å, 2 Bi at 2.25–2.35 Å
O ×4 at 0.5623 0.0155 0.0814; neighbours 1 P at 1.55 Å, 1 Mg at 2.11 Å, 1 Bi at 2.23 Å
O ×4 at 0.4156 0.8821 0.7426; neighbours 1 P at 1.52 Å, 1 Mg at 2.03 Å, 1 Bi at 2.67 Å
O ×4 at 0.5235 0.3021 0.4303; neighbours 1 P at 1.54 Å, 1 Bi at 2.16 Å
O ×4 at 0.2354 0.9895 0.9969; neighbours 1 P at 1.53 Å, 1 Mg at 2.12 Å, 1 Bi at 2.54 Å
O ×4 at 0.3340 0.1357 0.8871; neighbours 1 P at 1.55 Å, 1 Bi at 2.15 Å
O ×4 at 0.2811 0.2224 0.5004; neighbours 1 P at 1.53 Å, 1 Mg at 1.98 Å, 1 Bi at 2.64 Å
O ×4 at 0.8853 0.1202 0.1167; neighbours 1 P at 1.55 Å, 1 Bi at 2.14 Å
O ×4 at 0.6818 0.1455 0.7538; neighbours 1 P at 1.52 Å, 1 Mg at 2.03 Å, 1 Bi at 2.61 Å
Volume 198.1 Å³ per formula unit, formation energy −688 kcal/mol

### MgBi4P8O28
Space group P1 (No. 1), 41 atoms in the conventional cell
Cell: a = 5.152 Å, b = 8.680 Å, c = 13.302 Å, α = 75.84 °, β = 89.14 °, γ = 89.87 °
Mg ×1 at 0.2700 0.6544 0.2161; neighbours 5 O at 1.94–2.22 Å
Bi ×1 at 0.7343 0.7724 0.5372; neighbours 6 O at 2.13–2.88 Å
Bi ×1 at 0.7285 0.1970 0.0065; neighbours 6 O at 2.05–2.08 Å
Bi ×1 at 0.3433 0.7328 0.9603; neighbours 7 O at 2.19–2.89 Å
Bi ×1 at 0.2349 0.3148 0.4904; neighbours 6 O at 2.18–2.81 Å
P ×1 at 0.7594 0.4839 0.3282; neighbours 4 O at 1.50–1.66 Å
P ×1 at 0.8299 0.9425 0.8582; neighbours 4 O at 1.50–1.59 Å
P ×1 at 0.2476 0.3787 0.8665; neighbours 4 O at 1.49–1.55 Å
P ×1 at 0.8029 0.5089 0.1200; neighbours 4 O at 1.51–1.56 Å
P ×1 at 0.2073 0.9855 0.3884; neighbours 4 O at 1.50–1.67 Å
P ×1 at 0.7330 0.1033 0.6378; neighbours 4 O at 1.49–1.63 Å
P ×1 at 0.1976 0.5725 0.6562; neighbours 4 O at 1.50–1.65 Å
P ×1 at 0.2129 0.0166 0.1523; neighbours 4 O at 1.50–1.55 Å
O ×1 at 0.5454 0.2380 0.6120; neighbours 1 P at 1.49 Å, 1 Bi at 2.27 Å
O ×1 at 0.2447 0.8708 0.1115; neighbours 1 P at 1.50 Å, 1 Mg at 2.05 Å, 1 Bi at 2.62 Å
O ×1 at 0.0986 0.5135 0.5657; neighbours 1 P at 1.51 Å, 2 Bi at 2.30–2.88 Å
O ×1 at 0.0797 0.5672 0.1052; neighbours 1 P at 1.51 Å, 1 Mg at 2.07 Å, 1 Bi at 2.49 Å
O ×1 at 0.9181 0.9740 0.4042; neighbours 1 P at 1.50 Å, 1 Bi at 2.35 Å
O ×1 at 0.6326 0.9503 0.6166; neighbours 1 P at 1.52 Å, 1 Bi at 2.13 Å
O ×1 at 0.7010 0.9908 0.9558; neighbours 1 P at 1.59 Å, 2 Bi at 2.07–2.89 Å
O ×1 at 0.4837 0.6069 0.6562; neighbours 1 P at 1.50 Å, 1 Bi at 2.25 Å
O ×1 at 0.3210 0.1460 0.3848; neighbours 1 P at 1.50 Å, 1 Bi at 2.30 Å
O ×1 at 0.9527 0.6176 0.3007; neighbours 1 P at 1.50 Å, 1 Mg at 1.95 Å
O ×1 at 0.8192 0.3547 0.4221; neighbours 1 P at 1.50 Å, 1 Bi at 2.33 Å
O ×1 at 0.6016 0.6398 0.1104; neighbours 1 P at 1.52 Å, 1 Mg at 2.22 Å, 1 Bi at 2.39 Å
O ×1 at 0.9361 0.0888 0.1381; neighbours 1 P at 1.55 Å, 1 Bi at 2.08 Å
O ×1 at 0.7068 0.7814 0.8652; neighbours 1 P at 1.52 Å, 1 Bi at 2.23 Å
O ×1 at 0.4027 0.1525 0.1020; neighbours 1 P at 1.55 Å, 1 Bi at 2.07 Å
O ×1 at 0.1638 0.4118 0.7526; neighbours 2 P at 1.54–1.65 Å
O ×1 at 0.0237 0.7020 0.6758; neighbours 1 P at 1.51 Å, 1 Bi at 2.35 Å
O ×1 at 0.7385 0.0714 0.7640; neighbours 2 P at 1.54–1.63 Å
O ×1 at 0.2236 0.5248 0.9061; neighbours 1 P at 1.49 Å, 1 Bi at 2.19 Å
O ×1 at 0.4814 0.5403 0.3296; neighbours 1 P at 1.51 Å, 1 Mg at 1.94 Å, 1 Bi at 2.81 Å
O ×1 at 0.7302 0.4161 0.0388; neighbours 1 P at 1.55 Å, 1 Bi at 2.05 Å
O ×1 at 0.2631 0.9602 0.2693; neighbours 2 P at 1.54–1.67 Å
O ×1 at 0.3477 0.8449 0.4548; neighbours 1 P at 1.51 Å, 1 Bi at 2.30 Å
O ×1 at 0.1204 0.9393 0.8624; neighbours 1 P at 1.50 Å, 1 Bi at 2.26 Å
O ×1 at 0.0120 0.1377 0.6022; neighbours 1 P at 1.51 Å, 1 Bi at 2.18 Å
O ×1 at 0.7739 0.3958 0.2307; neighbours 2 P at 1.56–1.66 Å
O ×1 at 0.5268 0.3102 0.8749; neighbours 1 P at 1.55 Å, 1 Bi at 2.08 Å
O ×1 at 0.0747 0.2399 0.9256; neighbours 1 P at 1.54 Å, 1 Bi at 2.06 Å
Volume 576.7 Å³ per formula unit, formation energy −2010 kcal/mol

### MgBi8P8O32
Space group P1 (No. 1), 49 atoms in the conventional cell
Cell: a = 5.365 Å, b = 9.889 Å, c = 13.462 Å, α = 104.33 °, β = 94.51 °, γ = 99.75 °
Mg ×1 at 0.1067 0.2920 0.7044; neighbours 5 O at 1.96–2.11 Å
Bi ×1 at 0.6810 0.8030 0.0203; neighbours 6 O at 2.21–2.91 Å
Bi ×1 at 0.2891 0.7009 0.3861; neighbours 6 O at 2.11–2.71 Å
Bi ×1 at 0.2406 0.0804 0.8920; neighbours 5 O at 2.55–2.76 Å
Bi ×1 at 0.9945 0.4421 0.0049; neighbours 5 O at 2.09–2.65 Å
Bi ×1 at 0.5807 0.3766 0.5525; neighbours 7 O at 2.17–2.92 Å
Bi ×1 at 0.5173 0.2726 0.2449; neighbours 6 O at 2.14–2.87 Å
Bi ×1 at 0.5272 0.7822 0.7167; neighbours 7 O at 2.19–2.72 Å
Bi ×1 at 0.9036 0.9957 0.4876; neighbours 8 O at 2.20–2.83 Å
P ×1 at 0.4676 0.4444 0.8570; neighbours 4 O at 1.52–1.57 Å
P ×1 at 0.9198 0.7066 0.5662; neighbours 4 O at 1.51–1.56 Å
P ×1 at 0.7385 0.5951 0.2034; neighbours 4 O at 1.52–1.56 Å
P ×1 at 0.9387 0.1513 0.0913; neighbours 4 O at 1.52–1.55 Å
P ×1 at 0.4132 0.0108 0.3603; neighbours 4 O at 1.51–1.57 Å
P ×1 at 0.5250 0.0675 0.6614; neighbours 4 O at 1.52–1.57 Å
P ×1 at 0.0515 0.3071 0.4428; neighbours 4 O at 1.51–1.56 Å
P ×1 at 0.0287 0.7136 0.8616; neighbours 4 O at 1.48–1.59 Å
O ×1 at 0.7409 0.7216 0.1583; neighbours 1 P at 1.52 Å, 1 Bi at 2.22 Å
O ×1 at 0.2820 0.8174 0.8660; neighbours 1 P at 1.55 Å, 3 Bi at 2.47–2.91 Å
O ×1 at 0.2881 0.1311 0.6556; neighbours 1 P at 1.52 Å, 1 Mg at 2.00 Å, 1 Bi at 2.83 Å
O ×1 at 0.8923 0.7596 0.4665; neighbours 1 P at 1.56 Å, 2 Bi at 2.27–2.55 Å
O ×1 at 0.5333 0.5790 0.2743; neighbours 1 P at 1.53 Å, 1 Bi at 2.32 Å
O ×1 at 0.9240 0.8297 0.6618; neighbours 1 P at 1.53 Å, 1 Bi at 2.32 Å
O ×1 at 0.0025 0.6983 0.9755; neighbours 1 P at 1.59 Å, 2 Bi at 2.21–2.65 Å
O ×1 at 0.0097 0.0062 0.0525; neighbours 1 P at 1.52 Å, 2 Bi at 2.36–2.76 Å
O ×1 at 0.1016 0.3255 0.5607; neighbours 1 P at 1.55 Å, 1 Mg at 2.04 Å, 2 Bi at 2.55–2.92 Å
O ×1 at 0.1564 0.6434 0.5633; neighbours 1 P at 1.51 Å, 2 Bi at 2.67–2.71 Å
O ×1 at 0.6902 0.4527 0.1161; neighbours 1 P at 1.56 Å, 2 Bi at 2.30–2.87 Å
O ×1 at 0.3896 0.0615 0.2635; neighbours 1 P at 1.51 Å, 1 Bi at 2.17 Å
O ×1 at 0.6756 0.1310 0.1275; neighbours 1 P at 1.53 Å, 1 Bi at 2.17 Å
O ×1 at 0.6654 0.6027 0.5639; neighbours 1 P at 1.56 Å, 2 Bi at 2.17–2.61 Å
O ×1 at 0.2166 0.3402 0.8627; neighbours 1 P at 1.57 Å, 1 Mg at 2.08 Å, 2 Bi at 2.43–2.72 Å
O ×1 at 0.4682 0.5825 0.9380; neighbours 1 P at 1.52 Å, 1 Bi at 2.25 Å
O ×1 at 0.4442 0.4490 0.7447; neighbours 1 P at 1.52 Å, 1 Mg at 2.11 Å, 1 Bi at 2.70 Å
O ×1 at 0.9335 0.2196 0.9993; neighbours 1 P at 1.55 Å, 2 Bi at 2.15–2.62 Å
O ×1 at 0.5119 0.9315 0.5722; neighbours 1 P at 1.55 Å, 2 Bi at 2.53–2.72 Å
O ×1 at 0.5468 0.0124 0.7610; neighbours 1 P at 1.57 Å, 2 Bi at 2.19–2.55 Å
O ×1 at 0.3095 0.3786 0.4155; neighbours 1 P at 1.56 Å, 2 Bi at 2.26–2.69 Å
O ×1 at 0.7621 0.1775 0.6615; neighbours 1 P at 1.53 Å, 1 Mg at 1.96 Å, 1 Bi at 2.82 Å
O ×1 at 0.7980 0.7940 0.8535; neighbours 1 P at 1.59 Å, 2 Bi at 2.22–2.36 Å
O ×1 at 0.1332 0.2560 0.1788; neighbours 1 P at 1.54 Å, 1 Bi at 2.14 Å
O ×1 at 0.8325 0.3830 0.4227; neighbours 1 P at 1.54 Å, 2 Bi at 2.30–2.69 Å
O ×1 at 0.6021 0.9046 0.3564; neighbours 1 P at 1.57 Å, 2 Bi at 2.20–2.53 Å
O ×1 at 0.0094 0.6020 0.2579; neighbours 1 P at 1.56 Å, 1 Bi at 2.11 Å
O ×1 at 0.1638 0.9090 0.3683; neighbours 1 P at 1.56 Å, 2 Bi at 2.31–2.33 Å
O ×1 at 0.6975 0.3783 0.8834; neighbours 1 P at 1.55 Å, 1 Bi at 2.09 Å
O ×1 at 0.9963 0.5774 0.7807; neighbours 1 P at 1.48 Å
O ×1 at 0.9810 0.1517 0.3839; neighbours 1 P at 1.51 Å, 1 Bi at 2.33 Å
O ×1 at 0.4985 0.1316 0.4575; neighbours 1 P at 1.52 Å, 2 Bi at 2.39–2.80 Å
Volume 676.5 Å³ per formula unit, formation energy −2305 kcal/mol